Dy2Ti2O7 polymorphs (computed, machine-learned potential, ±7 kJ/mol)

a) P2_1, 127.4 Å³ per formula unit, energy above the lowest 0.0 kJ/mol; a = 7.477 Å, b = 5.306 Å, c = 12.983 Å, β = 98.4 °
   Dy: 7 to 10 O at 2.22–3.18 Å
   Ti: 6 O at 1.76–2.30 Å
   O: 1 to 2 Ti at 1.76–2.30 Å, 2 to 3 Dy at 2.22–3.18 Å

b) C2/m, 127.7 Å³ per formula unit, energy above the lowest 47.0 kJ/mol; a = 12.414 Å, b = 7.121 Å, c = 23.516 Å, β = 100.6 °
   Dy: 7 to 8 O at 2.13–2.88 Å
   Ti: 6 to 7 O at 1.89–2.33 Å
   O: 0 to 3 Ti at 1.89–2.33 Å, 1 to 4 Dy at 2.13–2.88 Å

c) Fd-3m, 127.5 Å³ per formula unit, energy above the lowest 12.7 kJ/mol; a = 10.067 Å
   Dy: 8 O at 2.18–2.47 Å
   Ti: 6 O at 1.95 Å
   O: 0 to 2 Ti at 1.95 Å, 2 to 4 Dy at 2.18–2.47 Å

d) P-1, 141.6 Å³ per formula unit, energy above the lowest 103.4 kJ/mol; a = 6.916 Å, b = 6.955 Å, c = 7.579 Å, α = 92.5 °, β = 117.0 °, γ = 114.5 °
   Dy: 7 O at 2.18–3.06 Å
   Ti: 5 to 6 O at 1.79–2.24 Å
   O: 1 to 2 Ti at 1.79–2.24 Å, 1 to 3 Dy at 2.18–3.06 Å


Dy2TiO5 polymorphs (±1.2 kcal/mol)

A) C2/c, 99.6 Å³ per formula unit, relative energy 15.9 kcal/mol
   Dy: 7 O at 2.18–2.56 Å
   Ti: 6 O at 1.90–2.01 Å
   O: 1 to 2 Ti at 1.90–2.01 Å, 2 to 3 Dy at 2.18–2.56 Å

B) Pnma, 102.4 Å³ per formula unit, relative energy 5.4 kcal/mol
   Dy: 6 to 8 O at 2.20–3.13 Å
   Ti: 6 O at 1.82–2.46 Å
   O: 1 to 4 Dy at 2.20–3.13 Å, 0 to 3 Ti at 1.82–2.46 Å

C) P1, 105.6 Å³ per formula unit, relative energy 21.1 kcal/mol
   Dy: 6 to 8 O at 2.12–3.20 Å
   Ti: 5 to 6 O at 1.74–2.17 Å
   O: 2 to 4 Dy at 2.12–3.20 Å, 0 to 2 Ti at 1.74–2.17 Å

D) Pnma, 106.7 Å³ per formula unit, relative energy 0.0 kcal/mol
   Dy: 7 O at 2.27–2.38 Å
   Ti: 5 O at 1.77–1.95 Å
   O: 0 to 2 Ti at 1.77–1.95 Å, 2 to 4 Dy at 2.27–2.38 Å

E) P1, 110.5 Å³ per formula unit, relative energy 28.9 kcal/mol
   Dy: 5 to 8 O at 2.09–3.14 Å
   Ti: 5 to 6 O at 1.79–2.16 Å
   O: 1 to 4 Dy at 2.09–3.14 Å, 0 to 2 Ti at 1.79–2.16 Å

F) P2_1/m, 116.8 Å³ per formula unit, relative energy 21.3 kcal/mol
   Dy: 6 O at 2.19–2.39 Å
   Ti: 6 O at 1.87–2.37 Å
   O: 1 to 2 Ti at 1.87–2.37 Å, 2 to 3 Dy at 2.19–2.39 Å


DyVO4 polymorphs (±4 kJ/mol)

a) I4_1/amd, 79.7 Å³ per formula unit, relative energy 0.0 kJ/mol; a = 7.127 Å, c = 6.280 Å; origin choice 2
   Dy (0.000, 0.750, 0.125): 8 O at 2.30–2.43 Å
   V (0.500, 0.750, 0.875): 4 O at 1.71 Å
   O (0.500, 0.934, 0.700): 1 V at 1.71 Å, 2 Dy at 2.30–2.43 Å
b) I4_1/a, 70.6 Å³ per formula unit, relative energy 9.3 kJ/mol; a = 5.019 Å, c = 11.206 Å; origin choice 2
   Dy (0.500, 0.750, 0.125): 8 O at 2.35–2.37 Å
   V (0.000, 0.250, 0.125): 4 O at 1.72 Å
   O (0.144, 0.505, 0.206): 1 V at 1.72 Å, 2 Dy at 2.35–2.37 Å